## Relaxed crystal structure (calculated, ±3 kJ/mol per atom)

### CsSb3F16
Space group Pca2_1 (No. 29), 160 atoms in the conventional cell
Cell: a = 21.845 Å, b = 7.649 Å, c = 15.693 Å
Cs ×4 at 0.5034 0.9655 0.4123; neighbours 13 F at 3.00–3.86 Å
Cs ×4 at 0.7552 0.4514 0.1442; neighbours 12 F at 3.03–3.38 Å
Sb ×4 at 0.8684 0.4540 0.8592; neighbours 6 F at 1.85–2.08 Å
Sb ×4 at 0.6156 0.9520 0.6914; neighbours 6 F at 1.85–2.09 Å
Sb ×4 at 0.3887 0.0343 0.6364; neighbours 6 F at 1.85–2.08 Å
Sb ×4 at 0.4780 0.6195 0.1378; neighbours 6 F at 1.84–1.99 Å
Sb ×4 at 0.8580 0.5103 0.4219; neighbours 6 F at 1.85–2.09 Å
Sb ×4 at 0.2710 0.1298 0.9171; neighbours 6 F at 1.84–1.99 Å
F ×4 at 0.6961 0.3153 0.3217; neighbours 1 Sb at 1.86 Å, 1 Cs at 3.24 Å
F ×4 at 0.7191 0.7481 0.5180; neighbours 1 Sb at 1.85 Å, 1 Cs at 3.06 Å
F ×4 at 0.0525 0.8436 0.6868; neighbours 2 Sb at 1.99–2.09 Å, 1 Cs at 3.86 Å
F ×4 at 0.1727 0.2257 0.6975; neighbours 1 Sb at 1.85 Å, 1 Cs at 3.05 Å
F ×4 at 0.9844 0.4276 0.5910; neighbours 1 Sb at 1.84 Å
F ×4 at 0.2686 0.9471 0.4695; neighbours 1 Sb at 1.84 Å
F ×4 at 0.1700 0.8825 0.6483; neighbours 1 Sb at 1.86 Å, 1 Cs at 3.03 Å
F ×4 at 0.8845 0.9263 0.5196; neighbours 1 Sb at 1.86 Å, 1 Cs at 3.20 Å
F ×4 at 0.6509 0.9625 0.4208; neighbours 1 Sb at 1.85 Å, 1 Cs at 3.23 Å
F ×4 at 0.9493 0.8238 0.2350; neighbours 1 Sb at 1.85 Å, 1 Cs at 3.42 Å
F ×4 at 0.1964 0.3461 0.3625; neighbours 2 Sb at 1.99–2.08 Å
F ×4 at 0.5578 0.7411 0.1399; neighbours 2 Sb at 1.98–2.08 Å
F ×4 at 0.4095 0.0966 0.0810; neighbours 1 Sb at 1.86 Å, 1 Cs at 3.30 Å
F ×4 at 0.2432 0.0564 0.3075; neighbours 1 Sb at 1.84 Å
F ×4 at 0.5367 0.0743 0.1153; neighbours 1 Sb at 1.86 Å, 1 Cs at 3.32 Å
F ×4 at 0.4238 0.3449 0.3985; neighbours 1 Sb at 1.85 Å, 1 Cs at 3.39 Å
F ×4 at 0.6231 0.5296 0.2473; neighbours 1 Sb at 1.86 Å, 1 Cs at 3.36 Å
F ×4 at 0.6375 0.5674 0.0369; neighbours 1 Sb at 1.86 Å, 1 Cs at 3.20 Å
F ×4 at 0.0962 0.6923 0.9330; neighbours 1 Sb at 1.85 Å, 1 Cs at 3.03 Å
F ×4 at 0.4277 0.7179 0.8527; neighbours 1 Sb at 1.85 Å, 1 Cs at 3.00 Å
F ×4 at 0.4217 0.3718 0.8964; neighbours 1 Sb at 1.86 Å, 1 Cs at 3.07 Å
F ×4 at 0.3994 0.5314 0.1390; neighbours 1 Sb at 1.85 Å, 1 Cs at 3.15 Å
F ×4 at 0.3465 0.5887 0.9714; neighbours 1 Sb at 1.85 Å, 1 Cs at 3.38 Å
F ×4 at 0.8221 0.8202 0.6535; neighbours 1 Sb at 1.85 Å, 1 Cs at 3.29 Å
F ×4 at 0.1284 0.9611 0.8007; neighbours 1 Sb at 1.86 Å, 1 Cs at 3.37 Å
F ×4 at 0.8434 0.1706 0.6366; neighbours 1 Sb at 1.85 Å, 1 Cs at 3.04 Å
F ×4 at 0.0949 0.0340 0.2526; neighbours 1 Sb at 1.86 Å, 1 Cs at 3.20 Å
F ×4 at 0.1926 0.2598 0.9064; neighbours 2 Sb at 1.99–2.09 Å
F ×4 at 0.2177 0.5873 0.9468; neighbours 1 Sb at 1.86 Å, 1 Cs at 3.22 Å
F ×4 at 0.3427 0.5215 0.3065; neighbours 1 Sb at 1.86 Å, 1 Cs at 3.19 Å
F ×4 at 0.4674 0.7303 0.0339; neighbours 1 Sb at 1.85 Å, 1 Cs at 3.08 Å
F ×4 at 0.5072 0.4348 0.7502; neighbours 1 Sb at 1.84 Å
Volume 327.8 Å³ per formula unit, formation energy -4847 kJ/mol


## Relaxed crystal structures (±0.07 eV/atom)

U3Ir3Sb4
Space group I-43d (No. 220), 40 atoms in the conventional cell
Cell: a = 9.554 Å
U ×12 at 0.7500 0.3750 0.5000; neighbours 4 Ir at 2.93 Å, 8 Sb at 3.27–3.34 Å, 8 U at 4.47 Å
Sb ×16 at 0.4131 0.5869 0.0869; neighbours 3 Ir at 2.69 Å, 6 U at 3.27–3.34 Å
Ir ×12 at 0.2500 0.3750 0.0000; neighbours 4 Sb at 2.69 Å, 4 U at 2.93 Å
Volume 218.0 Å³ per formula unit, formation energy -0.702 eV/atom
Same arrangement of atoms: Zr3Ni3Sb4, U3Pt3Sn4, Dy3Au3Sb4, Ho3Au3Sb4

Ba2LaCrO6
Space group Pm (No. 6), 20 atoms in the conventional cell
Cell: a = 5.904 Å, b = 8.494 Å, c = 5.960 Å, β = 91.53 °
Ba ×2 at 0.0023 0.2512 0.9757; neighbours 12 O at 2.72–3.45 Å
Ba ×2 at 0.5048 0.7513 0.5162; neighbours 12 O at 2.73–3.38 Å
La ×1 at 0.5092 0.0000 0.0041; neighbours 6 O at 2.26–2.52 Å
La ×1 at 0.0002 0.5000 0.4884; neighbours 6 O at 2.27–2.40 Å
Cr ×1 at 0.4977 0.5000 0.0071; neighbours 6 O at 1.76–2.09 Å
Cr ×1 at 0.0049 0.0000 0.4881; neighbours 6 O at 1.71–2.08 Å
O ×2 at 0.4924 0.2736 0.0045; neighbours 1 Cr at 1.92 Å, 1 La at 2.33 Å, 4 Ba at 2.90–3.06 Å
O ×2 at 0.9934 0.2249 0.5049; neighbours 1 Cr at 1.91 Å, 1 La at 2.34 Å, 4 Ba at 2.81–3.16 Å
O ×1 at 0.1779 0.0000 0.2625; neighbours 1 Cr at 1.71 Å, 1 La at 2.52 Å, 4 Ba at 2.91–3.21 Å
O ×1 at 0.8011 0.0000 0.7674; neighbours 1 Cr at 2.08 Å, 1 La at 2.26 Å, 4 Ba at 2.72–3.10 Å
O ×1 at 0.3091 0.5000 0.2467; neighbours 1 Cr at 1.83 Å, 1 La at 2.35 Å, 4 Ba at 2.89–3.19 Å
O ×1 at 0.7144 0.5000 0.7348; neighbours 1 Cr at 2.09 Å, 1 La at 2.27 Å, 4 Ba at 2.77–3.05 Å
O ×1 at 0.2396 0.0000 0.7101; neighbours 1 Cr at 1.89 Å, 1 La at 2.34 Å, 4 Ba at 2.89–3.02 Å
O ×1 at 0.2755 0.5000 0.7922; neighbours 1 Cr at 1.81 Å, 1 La at 2.40 Å, 4 Ba at 2.89–3.04 Å
O ×1 at 0.7283 0.0000 0.3349; neighbours 1 Cr at 1.85 Å, 1 La at 2.33 Å, 4 Ba at 2.73–3.45 Å
O ×1 at 0.7564 0.5000 0.1616; neighbours 1 Cr at 1.76 Å, 1 La at 2.39 Å, 4 Ba at 2.81–3.38 Å
Volume 149.4 Å³ per formula unit, formation energy -2.815 eV/atom

Li4Co3Cr3Te2O16
Space group Cm (No. 8), 56 atoms in the conventional cell
Cell: a = 10.114 Å, b = 5.793 Å, c = 9.510 Å, β = 90.61 °
Li ×2 at 0.8362 0.5000 0.0889; neighbours 4 O at 1.90–1.93 Å
Li ×2 at 0.5090 0.5000 0.0173; neighbours 4 O at 1.75–2.05 Å
Li ×2 at 0.9988 0.0000 0.5096; neighbours 4 O at 1.78–1.96 Å
Li ×2 at 0.6626 0.0000 0.5903; neighbours 4 O at 1.86–2.01 Å
Cr ×4 at 0.9176 0.2549 0.7870; neighbours 6 O at 1.92–2.05 Å
Cr ×2 at 0.8242 0.0000 0.2868; neighbours 6 O at 1.90–2.07 Å
Co ×2 at 0.6740 0.5000 0.7867; neighbours 6 O at 1.88–2.00 Å
Co ×4 at 0.5818 0.7591 0.2859; neighbours 6 O at 1.93–2.20 Å
Te ×2 at 0.8260 0.5000 0.5162; neighbours 6 O at 1.86–2.01 Å
Te ×2 at 0.6710 0.0000 0.0135; neighbours 6 O at 1.90–1.97 Å
O ×4 at 0.9040 0.2535 0.4162; neighbours 1 Te at 1.89 Å, 1 Li at 1.96 Å, 1 Cr at 2.07 Å, 1 Co at 2.20 Å
O ×2 at 0.9779 0.5000 0.6541; neighbours 1 Li at 1.97 Å, 2 Cr at 2.00 Å, 1 Te at 2.01 Å
O ×2 at 0.8342 0.5000 0.8886; neighbours 1 Co at 1.88 Å, 1 Li at 1.90 Å, 2 Cr at 1.92 Å
O ×2 at 0.5049 0.5000 0.6964; neighbours 1 Li at 1.78 Å, 1 Co at 1.90 Å, 2 Cr at 1.93 Å
O ×2 at 0.9927 0.0000 0.2005; neighbours 1 Li at 1.75 Å, 1 Cr at 1.90 Å, 2 Co at 1.93 Å
O ×4 at 0.7577 0.2809 0.6630; neighbours 1 Co at 1.93 Å, 1 Cr at 2.00 Å, 1 Li at 2.01 Å, 1 Te at 2.01 Å
O ×2 at 0.8355 0.0000 0.9037; neighbours 1 Te at 1.97 Å, 2 Cr at 2.03 Å, 1 Li at 2.05 Å
O ×2 at 0.6644 0.5000 0.4212; neighbours 1 Te at 1.86 Å, 1 Li at 1.88 Å, 2 Co at 2.14 Å
O ×4 at 0.7475 0.7799 0.1437; neighbours 1 Li at 1.93 Å, 1 Te at 1.93 Å, 1 Cr at 2.01 Å, 1 Co at 2.17 Å
O ×2 at 0.6667 0.0000 0.3943; neighbours 1 Li at 1.86 Å, 1 Cr at 1.90 Å, 2 Co at 1.93 Å
O ×4 at 0.5910 0.7497 0.9008; neighbours 1 Te at 1.97 Å, 1 Co at 2.00 Å, 1 Li at 2.01 Å, 1 Cr at 2.05 Å
O ×2 at 0.5199 0.0000 0.1309; neighbours 1 Li at 1.90 Å, 1 Te at 1.90 Å, 2 Co at 2.12 Å
Volume 278.6 Å³ per formula unit, formation energy -1.810 eV/atom